# Relaxed crystal structures (computed, ±5 kJ/mol per atom)

### LiAlH16C4N4
Space group I4_1 (No. 80), 208 atoms in the conventional cell
Cell: a = 13.552 Å, c = 9.256 Å
Li ×8 at 0.9862 0.8475 0.4088
Al ×8 at 0.0130 0.6704 0.5516
H ×8 at 0.8546 0.7230 0.4440
H ×8 at 0.5700 0.0163 0.9386
H ×8 at 0.0072 0.5775 0.7692
H ×8 at 0.1391 0.7997 0.5226
H ×8 at 0.3571 0.0843 0.7861
H ×8 at 0.9797 0.6142 0.2411
H ×8 at 0.8827 0.6912 0.1845
H ×8 at 0.7199 0.1710 0.9441
H ×8 at 0.6651 0.1226 0.7870
H ×8 at 0.7432 0.0486 0.8940
H ×8 at 0.3587 0.1278 0.3982
H ×8 at 0.8511 0.7268 0.7758
H ×8 at 0.9508 0.7193 0.8963
H ×8 at 0.1336 0.7899 0.7970
H ×8 at 0.0192 0.8489 0.7747
H ×8 at 0.1276 0.9071 0.7156
C ×8 at 0.9091 0.6457 0.2747
C ×8 at 0.6858 0.1051 0.8985
C ×8 at 0.9023 0.6753 0.8271
C ×8 at 0.0902 0.8357 0.7225
N ×8 at 0.9222 0.7031 0.4071
N ×8 at 0.6021 0.0746 0.9888
N ×8 at 0.9551 0.6181 0.7173
N ×8 at 0.0756 0.7918 0.5798
Volume 212.5 Å³ per formula unit, formation energy -752 kJ/mol

### AlH8C2N
Space group P2_1/c (No. 14), 144 atoms in the conventional cell
Cell: a = 6.441 Å, b = 8.574 Å, c = 25.200 Å, β = 93.71 °
Al ×4 at 0.3865 0.5757 0.5764
Al ×4 at 0.2675 0.9390 0.5984
Al ×4 at 0.3102 0.6878 0.6970
H ×4 at 0.6252 0.6169 0.5884
H ×4 at 0.3204 0.4370 0.5371
H ×4 at 0.5066 0.9850 0.6064
H ×4 at 0.1060 0.0678 0.5763
H ×4 at 0.1856 0.6379 0.7469
H ×4 at 0.5512 0.7248 0.7065
H ×4 at 0.0735 0.3496 0.6134
H ×4 at 0.9582 0.5317 0.6267
H ×4 at 0.0359 0.4061 0.6799
H ×4 at 0.4298 0.2977 0.6386
H ×4 at 0.3927 0.3567 0.7047
H ×4 at 0.5916 0.4443 0.6692
H ×4 at 0.2860 0.9166 0.4851
H ×4 at 0.3480 0.7199 0.4728
H ×4 at 0.5208 0.8342 0.5142
H ×4 at 0.9565 0.8348 0.5131
H ×4 at 0.9355 0.6914 0.5629
H ×4 at 0.0239 0.6394 0.5005
H ×4 at 0.9003 0.8367 0.7068
H ×4 at 0.8852 0.7721 0.6402
H ×4 at 0.8758 0.9733 0.6540
H ×4 at 0.1982 0.9746 0.7443
H ×4 at 0.1676 0.1099 0.6920
H ×4 at 0.4120 0.0159 0.7052
C ×4 at 0.0764 0.4483 0.6409
C ×4 at 0.4340 0.3978 0.6656
C ×4 at 0.3575 0.8117 0.5029
C ×4 at 0.0283 0.7302 0.5309
C ×4 at 0.9470 0.8630 0.6669
C ×4 at 0.2438 0.0006 0.7042
N ×4 at 0.2860 0.5207 0.6451
N ×4 at 0.2466 0.7628 0.5503
N ×4 at 0.1774 0.8729 0.6668
Volume 115.7 Å³ per formula unit, formation energy -212 kJ/mol

### Al3H9C2P3NO13
Space group P2_1/c (No. 14), 124 atoms in the conventional cell
Cell: a = 8.632 Å, b = 17.396 Å, c = 10.260 Å, β = 123.07 °
Al ×4 at 0.2319 0.2043 0.2970
Al ×4 at 0.0259 0.3887 0.1639
Al ×4 at 0.6826 0.3310 0.6902
P ×4 at 0.9699 0.5699 0.1301
P ×4 at 0.7440 0.8373 0.9953
P ×4 at 0.6788 0.2867 0.9722
H ×4 at 0.9294 0.0651 0.9718
H ×4 at 0.7263 0.1201 0.8587
H ×4 at 0.7331 0.0454 0.9815
H ×4 at 0.4596 0.9635 0.5884
H ×4 at 0.4651 0.0655 0.6149
H ×4 at 0.5538 0.5023 0.7585
H ×4 at 0.2273 0.9821 0.2827
H ×4 at 0.8495 0.7133 0.9097
H ×4 at 0.7493 0.9523 0.8194
C ×4 at 0.7797 0.0634 0.9069
C ×4 at 0.5059 0.0099 0.6725
N ×4 at 0.7100 0.0076 0.7773
O ×4 at 0.1781 0.5884 0.2296
O ×4 at 0.1367 0.2904 0.1779
O ×4 at 0.2540 0.7153 0.4239
O ×4 at 0.2234 0.2533 0.4543
O ×4 at 0.8975 0.5830 0.9594
O ×4 at 0.2072 0.8559 0.4343
O ×4 at 0.1324 0.1206 0.3210
O ×4 at 0.1345 0.3912 0.3694
O ×4 at 0.7870 0.8491 0.8713
O ×4 at 0.0617 0.9876 0.3414
O ×4 at 0.7040 0.2715 0.8372
O ×4 at 0.5216 0.8028 0.5881
O ×4 at 0.4568 0.3620 0.5714
Volume 322.8 Å³ per formula unit, formation energy -5788 kJ/mol

### AlH16C2NS2O14
Space group Pc (No. 7), 72 atoms in the conventional cell
Cell: a = 6.538 Å, b = 10.716 Å, c = 11.702 Å, β = 111.97 °
Al ×2 at 0.4826 0.7490 0.4932
H ×2 at 0.1194 0.6787 0.9122
H ×2 at 0.9434 0.1659 0.5760
H ×2 at 0.7928 0.8990 0.5936
H ×2 at 0.1647 0.4002 0.8976
H ×2 at 0.0739 0.8439 0.9068
H ×2 at 0.9865 0.3381 0.5832
H ×2 at 0.9019 0.7628 0.6110
H ×2 at 0.0628 0.2609 0.8783
H ×2 at 0.4893 0.8869 0.6764
H ×2 at 0.4846 0.3912 0.8149
H ×2 at 0.4773 0.5657 0.6330
H ×2 at 0.4929 0.0629 0.8588
H ×2 at 0.7005 0.5591 0.6029
H ×2 at 0.2665 0.0577 0.8852
H ×2 at 0.3086 0.7788 0.6513
H ×2 at 0.6523 0.2758 0.8345
C ×2 at 0.0352 0.7540 0.0626
C ×2 at 0.2665 0.2281 0.5855
S ×2 at 0.8272 0.0502 0.7723
S ×2 at 0.1413 0.5642 0.7237
N ×2 at 0.1058 0.7608 0.9576
O ×2 at 0.7695 0.8111 0.5634
O ×2 at 0.1935 0.3121 0.9241
O ×2 at 0.5542 0.5990 0.5816
O ×2 at 0.4054 0.1037 0.9009
O ×2 at 0.3989 0.8261 0.6153
O ×2 at 0.5706 0.3270 0.8727
O ×2 at 0.8142 0.0344 0.6453
O ×2 at 0.1399 0.5448 0.8489
O ×2 at 0.6340 0.9913 0.7865
O ×2 at 0.3408 0.5062 0.7164
O ×2 at 0.8359 0.1841 0.8023
O ×2 at 0.1428 0.7003 0.7031
O ×2 at 0.0306 0.9895 0.8586
O ×2 at 0.9448 0.5081 0.6312
Volume 380.1 Å³ per formula unit, formation energy -3806 kJ/mol

### AlH16C2NS2O14
Space group Pc (No. 7), 72 atoms in the conventional cell
Cell: a = 6.304 Å, b = 10.829 Å, c = 11.234 Å, β = 109.89 °
Al ×2 at 0.4774 0.7478 0.9960
H ×2 at 0.0530 0.7641 0.8741
H ×2 at 0.9003 0.7308 0.1190
H ×2 at 0.4745 0.6010 0.1756
H ×2 at 0.4840 0.8966 0.8181
H ×2 at 0.3073 0.7174 0.1715
H ×2 at 0.6486 0.7798 0.8210
H ×2 at 0.3032 0.7412 0.4772
H ×2 at 0.8112 0.6634 0.4252
H ×2 at 0.1561 0.8984 0.9123
H ×2 at 0.7976 0.5961 0.0783
H ×2 at 0.4871 0.9258 0.1441
H ×2 at 0.4751 0.5704 0.8510
H ×2 at 0.0062 0.8873 0.5841
H ×2 at 0.2975 0.6578 0.6211
H ×2 at 0.7093 0.9348 0.1036
H ×2 at 0.2437 0.5627 0.8837
C ×2 at 0.9646 0.7066 0.4838
C ×2 at 0.2113 0.7118 0.5378
S ×2 at 0.1454 0.0715 0.7462
S ×2 at 0.8121 0.4274 0.2436
N ×2 at 0.0377 0.8007 0.5488
O ×2 at 0.1312 0.2066 0.7280
O ×2 at 0.8224 0.2920 0.2642
O ×2 at 0.5575 0.8978 0.0827
O ×2 at 0.3987 0.5983 0.9097
O ×2 at 0.4069 0.6778 0.1318
O ×2 at 0.5483 0.8191 0.8608
O ×2 at 0.9641 0.0131 0.6389
O ×2 at 0.9963 0.4880 0.3430
O ×2 at 0.1175 0.0400 0.8661
O ×2 at 0.8243 0.4533 0.1179
O ×2 at 0.1810 0.8094 0.9339
O ×2 at 0.7737 0.6858 0.0585
O ×2 at 0.3654 0.0264 0.7437
O ×2 at 0.5935 0.4740 0.2493
Volume 360.6 Å³ per formula unit, formation energy -3988 kJ/mol

### AlH20C2NS2O14
Space group Pc (No. 7), 80 atoms in the conventional cell
Cell: a = 6.429 Å, b = 10.612 Å, c = 11.941 Å, β = 112.74 °
Al ×2 at 0.5080 0.7487 0.5055
H ×2 at 0.0960 0.6918 0.9185
H ×2 at 0.0304 0.8451 0.9134
H ×2 at 0.6848 0.7181 0.3514
H ×2 at 0.5235 0.5978 0.3382
H ×2 at 0.3282 0.7818 0.6597
H ×2 at 0.4980 0.8975 0.6761
H ×2 at 0.0836 0.7287 0.3861
H ×2 at 0.1951 0.5910 0.4125
H ×2 at 0.9327 0.7722 0.6257
H ×2 at 0.8147 0.9083 0.5989
H ×2 at 0.7458 0.5611 0.6191
H ×2 at 0.5240 0.5705 0.6530
H ×2 at 0.2731 0.9377 0.3915
H ×2 at 0.4985 0.9296 0.3615
H ×2 at 0.3678 0.8026 0.0836
H ×2 at 0.2183 0.6882 0.1332
H ×2 at 0.1466 0.8511 0.1292
H ×2 at 0.8235 0.6387 0.9997
H ×2 at 0.7509 0.8014 0.9947
H ×2 at 0.7010 0.7169 0.8571
C ×2 at 0.2058 0.7772 0.0860
C ×2 at 0.8111 0.7273 0.9522
S ×2 at 0.1851 0.4273 0.2441
S ×2 at 0.8309 0.9340 0.2689
N ×2 at 0.0397 0.7619 0.9597
O ×2 at 0.5978 0.6703 0.3894
O ×2 at 0.4198 0.8270 0.6227
O ×2 at 0.2166 0.6804 0.4388
O ×2 at 0.7978 0.8185 0.5724
O ×2 at 0.5960 0.6011 0.5988
O ×2 at 0.4205 0.8953 0.4116
O ×2 at 0.1733 0.2895 0.2214
O ×2 at 0.1758 0.4476 0.3645
O ×2 at 0.4020 0.4762 0.2461
O ×2 at 0.9974 0.4911 0.1495
O ×2 at 0.8448 0.7983 0.2982
O ×2 at 0.6229 0.9874 0.2754
O ×2 at 0.8258 0.9513 0.1463
O ×2 at 0.0283 0.9993 0.3586
Volume 375.7 Å³ per formula unit, formation energy -4467 kJ/mol

### AlH18CN3S2O14
Space group P31m (No. 157), 117 atoms in the conventional cell
Cell: a = 11.666 Å, c = 8.745 Å
Al ×1 at 0.0000 0.0000 0.9902
Al ×2 at 0.6667 0.3333 0.0599
H ×6 at 0.8003 0.8873 0.5088
H ×6 at 0.4331 0.8679 0.5502
H ×6 at 0.5320 0.7964 0.5696
H ×6 at 0.7900 0.9192 0.8299
H ×6 at 0.7964 0.8758 0.1608
H ×6 at 0.5373 0.7843 0.8840
H ×6 at 0.4658 0.8716 0.8971
H ×6 at 0.5428 0.7394 0.2137
H ×6 at 0.4529 0.5782 0.2273
C ×1 at 0.0000 0.0000 0.5129
C ×2 at 0.6667 0.3333 0.5591
S ×3 at 0.3509 0.0000 0.7458
S ×3 at 0.6852 0.0000 0.3211
N ×3 at 0.1138 0.0000 0.5137
N ×6 at 0.2145 0.6556 0.5586
O ×3 at 0.4572 0.0000 0.8384
O ×3 at 0.5599 0.0000 0.2959
O ×3 at 0.3789 0.0000 0.5826
O ×3 at 0.7111 0.0000 0.4846
O ×6 at 0.6560 0.7760 0.7840
O ×6 at 0.6759 0.8810 0.2482
O ×3 at 0.1347 0.0000 0.1074
O ×3 at 0.8661 0.0000 0.8708
O ×6 at 0.2032 0.6749 0.9411
O ×6 at 0.3413 0.8041 0.1783
Volume 343.6 Å³ per formula unit, formation energy -4493 kJ/mol

### Al2H5Si2C2NO10
Space group Cc (No. 9), 88 atoms in the conventional cell
Cell: a = 5.143 Å, b = 8.917 Å, c = 20.833 Å, β = 91.70 °
Al ×4 at 0.3407 0.5825 0.3401
Al ×4 at 0.8386 0.7498 0.3401
Si ×4 at 0.5175 0.7346 0.4713
Si ×4 at 0.0037 0.9046 0.4707
H ×4 at 0.6858 0.5662 0.2562
H ×4 at 0.1905 0.7812 0.2587
H ×4 at 0.6042 0.9156 0.2598
H ×4 at 0.7872 0.5160 0.1000
H ×4 at 0.6853 0.9315 0.0664
C ×4 at 0.4036 0.9551 0.1360
C ×4 at 0.7898 0.8012 0.1422
N ×4 at 0.6405 0.8978 0.1119
O ×4 at 0.3422 0.9363 0.1907
O ×4 at 0.4791 0.5697 0.5030
O ×4 at 0.2814 0.8383 0.4946
O ×4 at 0.7808 0.8043 0.5033
O ×4 at 0.5324 0.7198 0.3948
O ×4 at 0.9622 0.9105 0.3944
O ×4 at 0.0436 0.6127 0.3950
O ×4 at 0.6437 0.6077 0.2970
O ×4 at 0.1392 0.7213 0.2942
O ×4 at 0.7166 0.9166 0.2974
Volume 238.7 Å³ per formula unit, formation energy -3705 kJ/mol